# Relaxed crystal structures (computed, machine-learned potential, ±3 kJ/mol per atom)

NaMn4O8
Space group R-3m (No. 166), 39 atoms in the conventional cell
Cell: a = 5.703 Å, c = 16.846 Å
Na ×3 at 0.0000 0.0000 0.5000; neighbours 6 O at 2.44 Å
Mn ×9 at 0.8333 0.1667 0.6667; neighbours 6 O at 1.91 Å
Mn ×3 at 0.3333 0.6667 0.6667; neighbours 6 O at 1.95 Å
O ×6 at 0.6667 0.3333 0.6089; neighbours 3 Mn at 1.91 Å
O ×18 at 0.1636 0.3271 0.6082; neighbours 3 Mn at 1.91–1.95 Å, 1 Na at 2.44 Å
Volume 158.1 Å³ per formula unit, formation energy −2389 kJ/mol
Same arrangement of atoms: CaNi4S8, CaNi4O8, CaTi4O8, CaCo4O8

---

NdIn2Cl5
Space group Pnma (No. 62), 32 atoms in the conventional cell
Cell: a = 12.637 Å, b = 8.744 Å, c = 7.998 Å
Nd ×4 at 0.9945 0.2500 0.9252; neighbours 7 Cl at 2.73–2.83 Å
In ×8 at 0.6701 0.5082 0.9419; neighbours 8 Cl at 3.14–3.40 Å
Cl ×4 at 0.8130 0.2500 0.1095; neighbours 1 Nd at 2.73 Å, 4 In at 3.19–3.40 Å
Cl ×8 at 0.9282 0.5450 0.8303; neighbours 2 Nd at 2.82 Å, 2 In at 3.38–3.40 Å
Cl ×4 at 0.9940 0.2500 0.5780; neighbours 1 Nd at 2.78 Å, 4 In at 3.15–3.17 Å
Cl ×4 at 0.7063 0.2500 0.6572; neighbours 1 Nd at 2.76 Å, 4 In at 3.14–3.24 Å
Volume 220.9 Å³ per formula unit, formation energy −1412 kJ/mol